Mixtures of solids and their lowest-energy products at 0 K (computed)

PtSe2 + ZnSe: no products of lower energy found

Ho2S3 + 2 Gd ⟶ Ho + 2 GdS + HoS
Formation energies (kcal/mol): Ho2S3 -276.0; Gd 0.0; Ho 0.0; GdS -105.8; HoS -104.8.
ΔE = 1×(0.0) + 2×(-105.8) + 1×(-104.8) − 1×(-276.0) − 2×(0.0) ≈ -40 ± 6 kcal/mol

* * *

Tm2O3 + Gd2O3: no products of lower energy found
LiCl + Pb: no products of lower energy found
PtSe2 + ZnSe: no products of lower energy found
GdBr3 + Ag: no products of lower energy found
MoO3 + Au2O3: no products of lower energy found
Gd2Te3 + Sc2Te3: no products of lower energy found

* * *

Pm2S3 + Zn: no products of lower energy found
SrBr2 + Ru: no products of lower energy found
LiI + PbI2: no products of lower energy found
NaBr + EuBr3: no products of lower energy found
2 RbI + PtI4 -> Rb2PtI6   -45 ± 6 kJ/mol
NdI3 + Fe: no products of lower energy found